# Mixtures of solids and their lowest-energy products at 0 K (computed, machine-learned potential)

Au2O3 + 2 Ho -> 2 Au + Ho2O3   -1857 ± 13 kJ/mol
3 V2O5 + 4 Cs -> Cs2V4O9 + 2 CsVO3   -1342 ± 50 kJ/mol
WCl4 + 2 Mg -> W + 2 MgCl2   -820 ± 13 kJ/mol

* * *

# Crystal structures of Au3P (±3 kJ/mol)

1) Fmm2, 71.5 Å³ per formula unit, relative energy 9.4 kJ/mol
   P: 7 Au at 2.48–2.97 Å
   Au: 2 P at 2.48 Å, 8 Au at 2.84–3.40 Å
   Au: 3 P at 2.54–2.97 Å, 8 Au at 2.88 Å

2) P6_3, 69.4 Å³ per formula unit, relative energy 0.0 kJ/mol
   P: 6 Au at 2.48–2.50 Å
   Au: 2 P at 2.48–2.50 Å, 8 Au at 2.82–3.03 Å

* * *

# Crystal structures of PbAuO2 (±7 meV/atom)

1) C2/m, 69.6 Å³ per formula unit, energy above the lowest 47 meV/atom
   Pb: 6 O at 2.12–2.25 Å
   Pb: 6 O at 2.48–2.55 Å
   Au: 2 O at 2.01 Å
   O: 1 Au at 2.01 Å, 3 Pb at 2.12–2.48 Å
   O: 1 Au at 2.02 Å, 3 Pb at 2.25–2.55 Å
2) P-1, 66.4 Å³ per formula unit, energy above the lowest 0 meV/atom
   Pb: 5 O at 2.26–2.67 Å
   Au: 4 O at 2.00 Å
   Au: 2 O at 2.01 Å
   O: 1 Au at 2.00 Å, 3 Pb at 2.26–2.46 Å
   O: 2 Au at 2.01 Å, 2 Pb at 2.41–2.67 Å
3) P2/m, 69.0 Å³ per formula unit, energy above the lowest 53 meV/atom
   Pb: 6 O at 2.47–2.56 Å
   Pb: 6 O at 2.12–2.24 Å
   Au: 2 O at 2.01 Å
   Au: 2 O at 2.00 Å
   O: 1 Au at 2.00 Å, 3 Pb at 2.12–2.47 Å
   O: 1 Au at 2.01 Å, 3 Pb at 2.24–2.56 Å